Relaxed crystal structures (computed, machine-learned potential, ±0.05 eV/atom)

### Ba2Cu3LaO7
Space group Pmmm (No. 47), 13 atoms in the conventional cell
Cell: a = 3.868 Å, b = 3.907 Å, c = 11.764 Å
Ba ×2 at 0.5000 0.5000 0.6802; neighbours 10 O at 2.76–2.94 Å
La ×1 at 0.5000 0.5000 0.0000; neighbours 8 O at 2.49–2.51 Å
Cu ×2 at 0.0000 0.0000 0.8447; neighbours 5 O at 1.95–2.22 Å
Cu ×1 at 0.0000 0.0000 0.5000; neighbours 4 O at 1.84–1.95 Å
O ×2 at 0.0000 0.0000 0.3437; neighbours 2 Cu at 1.84–2.22 Å, 4 Ba at 2.76 Å
O ×1 at 0.0000 0.5000 0.5000; neighbours 2 Cu at 1.95 Å, 4 Ba at 2.87 Å
O ×2 at 0.0000 0.5000 0.8669; neighbours 2 Cu at 1.97 Å, 2 La at 2.49 Å, 2 Ba at 2.93 Å
O ×2 at 0.5000 0.0000 0.1334; neighbours 2 Cu at 1.95 Å, 2 La at 2.51 Å, 2 Ba at 2.94 Å
Volume 177.8 Å³ per formula unit, formation energy -2.061 eV/atom

### YbTa
Space group P-6m2 (No. 187), 2 atoms in the conventional cell
Cell: a = 3.126 Å, c = 5.197 Å
Yb ×1 at 0.3333 0.6667 0.5000; neighbours 6 Yb at 3.13 Å, 12 Ta at 3.16–4.45 Å
Ta ×1 at 0.6667 0.3333 0.0000; neighbours 6 Ta at 3.13 Å, 12 Yb at 3.16–4.45 Å
Volume 44.0 Å³ per formula unit, formation energy 0.605 eV/atom
Same arrangement of atoms: DyPa, PmNp, PmPa, ErU

### Eu3Pd2
Space group R-3 (No. 148), 45 atoms in the conventional cell
Cell: a = 9.169 Å, c = 17.388 Å
Eu ×3 at 0.3333 0.6667 0.1667; neighbours 6 Pd at 3.15 Å, 8 Eu at 3.53–3.64 Å
Eu ×6 at 0.3333 0.6667 0.3699; neighbours 6 Pd at 3.01–3.16 Å, 10 Eu at 3.53–4.23 Å
Eu ×18 at 0.9264 0.5806 0.2400; neighbours 5 Pd at 3.07–3.49 Å, 11 Eu at 3.64–4.26 Å
Pd ×18 at 0.2749 0.9182 0.2675; neighbours 1 Pd at 2.92 Å, 8 Eu at 3.01–3.49 Å
Volume 140.7 Å³ per formula unit, formation energy -0.597 eV/atom
Same arrangement of atoms: Sm3Rh2, Er3Ni2, Sr3Ag2, Sr3Au2